## Crystal structures (computed, machine-learned potential, ±1.2 kcal/mol per atom)

PbBi3
Space group Fm-3m (No. 225), 16 atoms in the conventional cell
Cell: a = 7.846 Å
Bi ×8 at 0.2500 0.7500 0.7500
Bi ×4 at 0.0000 0.0000 0.5000
Pb ×4 at 0.0000 0.0000 0.0000
Volume 120.8 Å³ per formula unit, formation energy 8 kcal/mol

---

Pb4Bi
Space group R-3m (No. 166), 15 atoms in the conventional cell
Cell: a = 3.481 Å, c = 42.597 Å
Bi ×3 at 0.3333 0.6667 0.6667
Pb ×6 at 0.6667 0.3333 0.9325
Pb ×6 at 0.3333 0.6667 0.8661
Volume 149.0 Å³ per formula unit, formation energy 3 kcal/mol

---

Pd12PbBi3
Space group Pmm2 (No. 25), 16 atoms in the conventional cell
Cell: a = 5.753 Å, b = 9.329 Å, c = 4.882 Å
Bi ×1 at 0.0000 0.0000 0.1425
Bi ×2 at 0.5000 0.2505 0.4996
Pd ×4 at 0.7509 0.2515 0.9996
Pd ×2 at 0.7515 0.5000 0.3493
Pd ×2 at 0.7499 0.0000 0.6511
Pd ×1 at 0.5000 0.5000 0.8583
Pd ×1 at 0.5000 0.0000 0.1419
Pd ×2 at 0.0000 0.2509 0.5020
Pb ×1 at 0.0000 0.5000 0.8546
Volume 262.0 Å³ per formula unit, formation energy -114 kcal/mol

---

Pd2PbBi
Space group Cmc2_1 (No. 36), 32 atoms in the conventional cell
Cell: a = 8.589 Å, b = 7.123 Å, c = 10.525 Å
Bi ×8 at 0.2244 0.3780 0.7108
Pd ×8 at 0.2445 0.3773 0.4367
Pd ×4 at 0.0000 0.0847 0.7671
Pd ×4 at 0.0000 0.3271 0.2624
Pb ×4 at 0.0000 0.8802 0.9992
Pb ×4 at 0.0000 0.6349 0.4923
Volume 80.5 Å³ per formula unit, formation energy -29 kcal/mol

---

Pd6PbBi
Space group P4/mmm (No. 123), 8 atoms in the conventional cell
Cell: a = 4.028 Å, c = 8.047 Å
Bi ×1 at 0.5000 0.5000 0.0000
Pd ×1 at 0.0000 0.0000 0.0000
Pd ×1 at 0.0000 0.0000 0.5000
Pd ×4 at 0.0000 0.5000 0.2519
Pb ×1 at 0.5000 0.5000 0.5000
Volume 130.6 Å³ per formula unit, formation energy -61 kcal/mol

---

Pt2PbBi3
Space group Pm (No. 6), 6 atoms in the conventional cell
Cell: a = 5.658 Å, b = 3.996 Å, c = 6.766 Å, β = 90.42 °
Bi ×1 at 0.2948 0.0000 0.8658
Bi ×1 at 0.2083 0.5000 0.3609
Bi ×1 at 0.7864 0.5000 0.6358
Pt ×1 at 0.4959 0.0000 0.4988
Pt ×1 at 0.9997 0.5000 0.9970
Pb ×1 at 0.7149 0.0000 0.1418
Volume 153.0 Å³ per formula unit, formation energy -27 kcal/mol

---

Pb6Bi2S9
Space group Cmcm (No. 63), 68 atoms in the conventional cell
Cell: a = 4.090 Å, b = 13.686 Å, c = 31.247 Å
Bi ×8 at 0.5000 0.4578 0.1196
Pb ×8 at 0.5000 0.2696 0.5583
Pb ×4 at 0.0000 0.4204 0.2500
Pb ×4 at 0.5000 0.0000 0.0000
Pb ×8 at 0.5000 0.1826 0.1747
S ×8 at 0.5000 0.3606 0.0281
S ×8 at 0.5000 0.0847 0.0857
S ×4 at 0.5000 0.2815 0.2500
S ×8 at 0.0000 0.0427 0.1948
S ×8 at 0.5000 0.1697 0.6438
Volume 437.2 Å³ per formula unit, formation energy -168 kcal/mol

---

PbBi2S4
Space group Pnma (No. 62), 28 atoms in the conventional cell
Cell: a = 11.669 Å, b = 4.061 Å, c = 14.418 Å
Bi ×4 at 0.3947 0.2500 0.0937
Bi ×4 at 0.0673 0.7500 0.1092
Pb ×4 at 0.2477 0.7500 0.8485
S ×4 at 0.8306 0.7500 0.0122
S ×4 at 0.2402 0.2500 0.7016
S ×4 at 0.4486 0.2500 0.9071
S ×4 at 0.9806 0.2500 0.2131
Volume 170.8 Å³ per formula unit, formation energy -56 kcal/mol